Crystal structures (calculated, ±0.05 eV per atom)

### Ce3Si2
Space group P4/mbm (No. 127), 10 atoms in the conventional cell
Cell: a = 7.740 Å, c = 4.220 Å
Ce ×2 at 0.5000 0.5000 0.0000; neighbours 4 Si at 3.13 Å, 10 Ce at 3.54–4.22 Å
Ce ×4 at 0.1781 0.6781 0.5000; neighbours 6 Si at 3.12 Å, 11 Ce at 3.54–4.22 Å
Si ×4 at 0.6115 0.1115 0.0000; neighbours 1 Si at 2.44 Å, 8 Ce at 3.12 Å
Volume 126.4 Å³ per formula unit, formation energy -3.52 eV per formula unit
Same arrangement of atoms: Be2Nb3, Zr3Si2, V3B2, La3Si2

---

### Ce5Si3
Space group P6_3/mcm (No. 193), 16 atoms in the conventional cell
Cell: a = 8.799 Å, c = 6.538 Å
Ce ×4 at 0.6667 0.3333 0.5000; neighbours 6 Si at 3.17 Å, 11 Ce at 3.27–5.08 Å
Ce ×6 at 0.7487 0.7487 0.2500; neighbours 5 Si at 3.02–3.49 Å, 10 Ce at 3.73–3.95 Å
Si ×6 at 0.3909 0.3909 0.2500; neighbours 9 Ce at 3.02–3.49 Å
Volume 219.2 Å³ per formula unit, formation energy -4.94 eV per formula unit

---

### Ce2Si2Sn
Space group P4/mbm (No. 127), 10 atoms in the conventional cell
Cell: a = 7.290 Å, c = 4.393 Å
Ce ×4 at 0.1803 0.6803 0.5000; neighbours 6 Si at 3.05–3.11 Å, 4 Sn at 3.46 Å, 7 Ce at 3.72–4.39 Å
Si ×4 at 0.6148 0.1148 0.0000; neighbours 1 Si at 2.37 Å, 2 Sn at 2.93 Å, 6 Ce at 3.05–3.11 Å
Sn ×2 at 0.5000 0.5000 0.0000; neighbours 4 Si at 2.93 Å, 8 Ce at 3.46 Å
Volume 116.7 Å³ per formula unit, formation energy -3.90 eV per formula unit
Same arrangement of atoms: Yb2InGe2, Ce2ScSi2, Dy2InGe2, MgSm2Si2

---

### Ce3Si2Sn3
Space group P6_3/mmc (No. 194), 16 atoms in the conventional cell
Cell: a = 4.524 Å, c = 23.456 Å
Ce ×2 at 0.6667 0.3333 0.7500; neighbours 6 Si at 3.25 Å, 6 Sn at 3.39 Å, 8 Ce at 4.11–4.52 Å
Ce ×4 at 0.6667 0.3333 0.5747; neighbours 6 Sn at 3.15–3.26 Å, 3 Si at 3.40 Å, 10 Ce at 4.11–4.52 Å
Si ×4 at 0.0000 0.0000 0.6676; neighbours 3 Sn at 2.62 Å, 6 Ce at 3.25–3.40 Å
Sn ×2 at 0.0000 0.0000 0.5000; neighbours 6 Ce at 3.15 Å
Sn ×4 at 0.6667 0.3333 0.1581; neighbours 3 Si at 2.62 Å, 6 Ce at 3.26–3.39 Å
Volume 207.8 Å³ per formula unit, formation energy -4.41 eV per formula unit
Same arrangement of atoms: Ce3Sn3Ge2


CeQSi, Q = Fe, Ru and Os, space group P4/nmm (No. 129) (±1.2 kcal/mol per atom)

CeFeSi: a 4.073 Å; c 6.796 Å; Q–Si distance 2.35 Å; formation energy -42 kcal/mol. CeRuSi: a 4.210 Å; c 6.826 Å; Q–Si distance 2.43 Å; formation energy -56 kcal/mol. CeOsSi: a 4.202 Å; c 6.893 Å; Q–Si distance 2.44 Å; formation energy -46 kcal/mol.